## Crystal structures (calculated, ±1.2 kcal/mol per atom)

### Li4Cu3MnO8
Space group R-3m (No. 166), 48 atoms in the conventional cell
Cell: a = 5.764 Å, c = 14.191 Å
Li ×3 at 0.0000 0.0000 0.5000
Li ×9 at 0.0000 0.5000 0.5000
Mn ×3 at 0.3333 0.6667 0.6667
Cu ×9 at 0.3333 0.1667 0.6667
O ×6 at 0.3333 0.6667 0.4080
O ×18 at 0.3503 0.1751 0.4096
Volume 136.1 Å³ per formula unit, formation energy -548 kcal/mol

### Hf2InC
Space group P6_3/mmc (No. 194), 8 atoms in the conventional cell
Cell: a = 3.299 Å, c = 14.748 Å
Hf ×4 at 0.6667 0.3333 0.5831
In ×2 at 0.6667 0.3333 0.2500
C ×2 at 0.0000 0.0000 0.5000
Volume 69.5 Å³ per formula unit, formation energy -78 kcal/mol

### CeSe2
Space group P1 (No. 1), 84 atoms in the conventional cell
Cell: a = 13.024 Å, b = 13.428 Å, c = 16.299 Å, α = 109.44 °, β = 101.17 °, γ = 99.15 °
Ce: neighbours 7 to 10 Se at 2.79–4.05 Å
Se: neighbours 0 to 2 Se at 2.37–2.86 Å, 2 to 5 Ce at 2.79–4.05 Å
Volume 91.4 Å³ per formula unit, formation energy -121 kcal/mol

### Mg14CrSi
Space group P-6m2 (No. 187), 16 atoms in the conventional cell
Cell: a = 6.259 Å, c = 10.001 Å
Mg ×3 at 0.6634 0.8317 0.0000
Mg ×3 at 0.6686 0.8343 0.5000
Mg ×6 at 0.8290 0.1710 0.2475
Mg ×2 at 0.3333 0.6667 0.2507
Cr ×1 at 0.6667 0.3333 0.5000
Si ×1 at 0.6667 0.3333 0.0000
Volume 339.3 Å³ per formula unit, formation energy 30 kcal/mol